Lowest-energy products of mixtures of solids, 0 K (calculated)

Ga2S3 + 2 Er → 2 Ga + Er2S3   -176 ± 6 kcal/mol
AcBr3 + Ti: no products of lower energy found